# Relaxed crystal structure (computed, ±0.03 eV/atom)

### AgCaLaFeO6
Space group P1 (No. 1), 20 atoms in the conventional cell
Cell: a = 5.566 Å, b = 5.831 Å, c = 7.564 Å, α = 90.58 °, β = 90.07 °, γ = 94.92 °
Ca ×1; neighbours 8 O at 2.32–2.80 Å
Ca ×1; neighbours 8 O at 2.33–2.69 Å
La ×1; neighbours 9 O at 2.38–3.31 Å
La ×1; neighbours 9 O at 2.38–3.26 Å
Fe ×1; neighbours 6 O at 1.81–2.05 Å
Fe ×1; neighbours 6 O at 1.81–2.00 Å
Ag ×1; neighbours 6 O at 2.02–2.55 Å
Ag ×1; neighbours 6 O at 2.02–2.57 Å
O ×1; neighbours 1 Fe at 1.95 Å, 1 Ag at 2.02 Å, 1 Ca at 2.33 Å, 1 La at 2.39 Å
O ×1; neighbours 1 Fe at 1.93 Å, 1 Ag at 2.02 Å, 1 Ca at 2.34 Å, 1 La at 2.51 Å
O ×1; neighbours 1 Ag at 2.04 Å, 1 Fe at 2.05 Å, 1 Ca at 2.41 Å, 2 La at 2.69–2.73 Å
O ×1; neighbours 1 Fe at 1.83 Å, 1 Ca at 2.39 Å, 1 Ag at 2.55 Å, 2 La at 2.59–2.67 Å
O ×1; neighbours 1 Fe at 2.00 Å, 1 Ag at 2.05 Å, 1 Ca at 2.39 Å, 2 La at 2.69–2.79 Å
O ×1; neighbours 1 Fe at 1.82 Å, 1 Ca at 2.34 Å, 1 Ag at 2.57 Å, 2 La at 2.58–2.61 Å
O ×1; neighbours 1 Fe at 1.93 Å, 1 Ag at 2.02 Å, 2 La at 2.43–3.26 Å, 1 Ca at 2.43 Å
O ×1; neighbours 1 Fe at 1.95 Å, 1 Ag at 2.02 Å, 1 Ca at 2.32 Å, 2 La at 2.38–3.31 Å
O ×1; neighbours 1 Fe at 1.81 Å, 1 La at 2.43 Å, 1 Ag at 2.51 Å, 2 Ca at 2.53–2.65 Å
O ×1; neighbours 1 Fe at 1.97 Å, 1 Ag at 2.02 Å, 1 La at 2.42 Å, 2 Ca at 2.62–2.80 Å
O ×1; neighbours 1 Fe at 1.81 Å, 1 La at 2.38 Å, 1 Ag at 2.46 Å, 2 Ca at 2.56–2.59 Å
O ×1; neighbours 1 Fe at 1.97 Å, 1 Ag at 2.04 Å, 1 La at 2.42 Å, 2 Ca at 2.69–2.75 Å
Volume 122.3 Å³ per formula unit, formation energy -2.040 eV/atom

---

# Relaxed crystal structures (±0.05 eV per atom)

LaH23C4N6Cl4O10
Space group P2_1 (No. 4), 96 atoms in the conventional cell
Cell: a = 6.551 Å, b = 16.859 Å, c = 9.443 Å, β = 110.04 °
La ×2 at 0.7673 0.8504 0.5102; neighbours 7 O at 2.51–2.57 Å, 2 Cl at 2.92 Å
H ×2 at 0.3702 0.5456 0.1476; neighbours 1 N at 1.01 Å
H ×2 at 0.2841 0.0421 0.1409; neighbours 1 N at 1.01 Å
H ×2 at 0.3838 0.7442 0.9261; neighbours 1 N at 1.01 Å
H ×2 at 0.0290 0.2558 0.8990; neighbours 1 N at 1.01 Å
H ×2 at 0.4608 0.6341 0.7364; neighbours 1 O at 0.98 Å
H ×2 at 0.7685 0.1243 0.7122; neighbours 1 O at 0.98 Å
H ×2 at 0.3388 0.8690 0.9716; neighbours 1 N at 1.02 Å
H ×2 at 0.1265 0.3790 0.9538; neighbours 1 N at 1.02 Å
H ×2 at 0.5282 0.5682 0.4301; neighbours 1 O at 1.02 Å
H ×2 at 0.4077 0.9964 0.4430; neighbours 1 O at 0.98 Å
H ×2 at 0.4428 0.6753 0.3078; neighbours 1 O at 0.97 Å
H ×2 at 0.3400 0.1871 0.2708; neighbours 1 O at 0.98 Å
H ×2 at 0.2310 0.9896 0.9755; neighbours 1 N at 1.01 Å
H ×2 at 0.2547 0.5014 0.9726; neighbours 1 N at 1.01 Å
H ×2 at 0.5407 0.6825 0.0712; neighbours 1 N at 1.01 Å
H ×2 at 0.0293 0.1889 0.0393; neighbours 1 N at 1.01 Å
H ×2 at 0.3653 0.8139 0.5973; neighbours 1 O at 0.97 Å
H ×2 at 0.7189 0.3108 0.5749; neighbours 1 O at 0.97 Å
H ×2 at 0.1218 0.5225 0.5869; neighbours 1 O at 0.97 Å
H ×2 at 0.9640 0.0239 0.5890; neighbours 1 O at 0.97 Å
H ×2 at 0.8951 0.6815 0.4180; neighbours 1 O at 0.98 Å
H ×2 at 0.0096 0.1807 0.4048; neighbours 1 O at 0.98 Å
H ×2 at 0.6330 0.5858 0.6102; neighbours 1 O at 1.03 Å
C ×2 at 0.4784 0.7895 0.1406; neighbours 1 O at 1.24 Å, 2 N at 1.33–1.37 Å
C ×2 at 0.1482 0.2964 0.1160; neighbours 1 O at 1.25 Å, 2 N at 1.33–1.37 Å
C ×2 at 0.3878 0.9284 0.1708; neighbours 1 O at 1.25 Å, 2 N at 1.33–1.38 Å
C ×2 at 0.2760 0.4338 0.1596; neighbours 1 O at 1.24 Å, 2 N at 1.33–1.39 Å
N ×2 at 0.4007 0.8632 0.0864; neighbours 1 H at 1.02 Å, 2 C at 1.37 Å
N ×2 at 0.1744 0.3710 0.0678; neighbours 1 H at 1.02 Å, 2 C at 1.37–1.39 Å
N ×2 at 0.2792 0.9891 0.0894; neighbours 2 H at 1.01 Å, 1 C at 1.33 Å
N ×2 at 0.3165 0.4957 0.0861; neighbours 2 H at 1.01 Å, 1 C at 1.33 Å
N ×2 at 0.4751 0.7364 0.0356; neighbours 2 H at 1.01 Å, 1 C at 1.33 Å
N ×2 at 0.0461 0.2450 0.0079; neighbours 2 H at 1.01 Å, 1 C at 1.33 Å
Cl ×2 at 0.2030 0.8647 0.7361; neighbours 1 La at 2.93 Å
Cl ×2 at 0.0222 0.3631 0.7166; neighbours 1 La at 2.92 Å
Cl ×2 at 0.1716 0.6080 0.7818
Cl ×2 at 0.1152 0.1078 0.7770
O ×2 at 0.6387 0.5469 0.5269; neighbours 3 H at 0.98–1.03 Å
O ×2 at 0.8978 0.7105 0.5081; neighbours 2 H at 0.98 Å, 1 La at 2.51 Å
O ×2 at 0.6087 0.6328 0.7330; neighbours 2 H at 0.98 Å
O ×2 at 0.6136 0.1214 0.6983; neighbours 2 H at 0.97 Å
O ×2 at 0.8664 0.9960 0.5015; neighbours 2 H at 0.97 Å, 1 La at 2.55 Å
O ×2 at 0.5924 0.2975 0.4878; neighbours 2 H at 0.97 Å, 1 La at 2.53 Å
O ×2 at 0.5466 0.7729 0.2771; neighbours 1 C at 1.24 Å, 1 La at 2.54 Å
O ×2 at 0.2158 0.2771 0.2516; neighbours 1 C at 1.25 Å, 1 La at 2.54 Å
O ×2 at 0.4718 0.9302 0.3109; neighbours 1 C at 1.25 Å, 1 La at 2.57 Å
O ×2 at 0.3246 0.4326 0.2985; neighbours 1 C at 1.24 Å, 1 La at 2.51 Å
Volume 489.9 Å³ per formula unit, formation energy -47.01 eV per formula unit

EuCd2As2
Space group P-3m1 (No. 164), 5 atoms in the conventional cell
Cell: a = 4.424 Å, c = 7.278 Å
Eu ×1 at 0.0000 0.0000 0.0000; neighbours 6 As at 3.12 Å, 6 Cd at 3.69 Å, 6 Eu at 4.42 Å
Cd ×2 at 0.6667 0.3333 0.3668; neighbours 4 As at 2.70–2.82 Å, 3 Cd at 3.21 Å, 3 Eu at 3.69 Å
As ×2 at 0.6667 0.3333 0.7538; neighbours 4 Cd at 2.70–2.82 Å, 3 Eu at 3.12 Å
Volume 123.4 Å³ per formula unit, formation energy -3.77 eV per formula unit
Same arrangement of atoms: YbCd2As2, BaCd2As2, Mg2YbSb2, YbAl2Si2